Relaxed crystal structures (calculated, ±3 kJ/mol per atom)

Mg6TiSnO8
Space group P1 (No. 1), 16 atoms in the conventional cell
Cell: a = 4.130 Å, b = 4.134 Å, c = 10.861 Å, α = 82.10 °, β = 87.29 °, γ = 89.92 °
Mg ×1 at 0.5482 0.2176 0.0842; neighbours 5 O at 2.02–2.13 Å
Mg ×1 at 0.4829 0.0903 0.4824; neighbours 6 O at 2.06–2.16 Å
Mg ×1 at 0.4551 0.5133 0.6971; neighbours 5 O at 2.07–2.32 Å
Mg ×1 at 0.5051 0.6638 0.2715; neighbours 6 O at 2.03–2.25 Å
Mg ×1 at 0.9563 0.0161 0.6908; neighbours 5 O at 2.06–2.24 Å
Mg ×1 at 0.0114 0.1700 0.2713; neighbours 6 O at 2.02–2.27 Å
Ti ×1 at 0.9814 0.5911 0.4824; neighbours 6 O at 1.94–2.07 Å
Sn ×1 at 0.1253 0.6995 0.9626; neighbours 4 O at 2.11–2.83 Å
O ×1 at 0.9575 0.5230 0.6684; neighbours 1 Ti at 2.00 Å, 4 Mg at 2.08–2.09 Å
O ×1 at 0.0018 0.6585 0.3020; neighbours 1 Ti at 1.94 Å, 4 Mg at 2.09 Å
O ×1 at 0.4596 0.0221 0.6761; neighbours 5 Mg at 2.06–2.08 Å
O ×1 at 0.5095 0.1607 0.2818; neighbours 6 Mg at 2.07–2.16 Å
O ×1 at 0.5069 0.7317 0.0825; neighbours 3 Mg at 2.02–2.13 Å, 2 Sn at 2.11–2.82 Å
O ×1 at 0.4811 0.5908 0.4813; neighbours 2 Ti at 2.06 Å, 4 Mg at 2.07–2.32 Å
O ×1 at 0.0351 0.2602 0.0831; neighbours 3 Mg at 2.02–2.13 Å, 2 Sn at 2.11–2.83 Å
O ×1 at 0.9829 0.0914 0.4824; neighbours 4 Mg at 2.06–2.27 Å, 2 Ti at 2.07 Å
Volume 183.4 Å³ per formula unit, formation energy -4159 kJ/mol

MgTiSnO4
Space group Cm (No. 8), 14 atoms in the conventional cell
Cell: a = 15.111 Å, b = 2.965 Å, c = 3.791 Å, β = 101.56 °
Mg ×2 at 0.9636 0.0000 0.4035; neighbours 6 O at 1.96–2.18 Å
Ti ×2 at 0.8363 0.5000 0.7825; neighbours 6 O at 1.83–2.01 Å
Sn ×2 at 0.6333 0.0000 0.9999; neighbours 3 O at 2.08–2.37 Å
O ×2 at 0.7496 0.0000 0.7416; neighbours 2 Ti at 1.96 Å, 1 Sn at 2.18 Å
O ×2 at 0.8553 0.5000 0.3216; neighbours 2 Ti at 1.83–2.01 Å, 2 Mg at 2.18 Å
O ×2 at 0.0548 0.5000 0.4829; neighbours 2 Mg at 2.01 Å, 2 Sn at 2.08–2.37 Å
O ×2 at 0.9265 0.0000 0.8766; neighbours 2 Mg at 1.96–1.98 Å, 2 Ti at 2.00 Å
Volume 83.2 Å³ per formula unit, formation energy -1776 kJ/mol

Mg6TiSnO8
Space group P1 (No. 1), 16 atoms in the conventional cell
Cell: a = 4.078 Å, b = 4.080 Å, c = 11.394 Å, α = 99.82 °, β = 90.45 °, γ = 90.39 °
Mg ×1 at 0.0158 0.4124 0.4816; neighbours 6 O at 2.03–2.15 Å
Mg ×1 at 0.5153 0.9171 0.4885; neighbours 6 O at 2.04–2.42 Å
Mg ×1 at 0.5129 0.3258 0.2899; neighbours 6 O at 2.04–2.22 Å
Mg ×1 at 0.5194 0.5051 0.6727; neighbours 5 O at 2.04–2.16 Å
Mg ×1 at 0.0065 0.8193 0.2900; neighbours 6 O at 2.04–2.22 Å
Mg ×1 at 0.0215 0.0032 0.6741; neighbours 5 O at 2.03–2.17 Å
Ti ×1 at 0.4598 0.7745 0.0941; neighbours 5 O at 1.87–2.24 Å, 1 Sn at 2.75 Å
Sn ×1 at 0.8328 0.3268 0.9444; neighbours 2 O at 2.21 Å, 1 Ti at 2.75 Å
O ×1 at 0.0124 0.3251 0.3007; neighbours 5 Mg at 2.03–2.05 Å
O ×1 at 0.0201 0.5036 0.6728; neighbours 5 Mg at 2.04–2.15 Å
O ×1 at 0.5093 0.8147 0.2732; neighbours 1 Ti at 2.03 Å, 5 Mg at 2.04–2.42 Å
O ×1 at 0.5203 0.0044 0.6727; neighbours 5 Mg at 2.03–2.07 Å
O ×1 at 0.5176 0.2275 0.0919; neighbours 2 Ti at 1.87–2.24 Å, 1 Sn at 2.21 Å, 1 Mg at 2.22 Å
O ×1 at 0.5158 0.4133 0.4807; neighbours 6 Mg at 2.04–2.16 Å
O ×1 at 0.0054 0.7154 0.0919; neighbours 2 Ti at 1.87–2.24 Å, 1 Sn at 2.21 Å, 1 Mg at 2.22 Å
O ×1 at 0.0151 0.9119 0.4806; neighbours 6 Mg at 2.04–2.17 Å
Volume 186.8 Å³ per formula unit, formation energy -4208 kJ/mol

Mg6SnVO8
Space group Amm2 (No. 38), 32 atoms in the conventional cell
Cell: a = 4.117 Å, b = 4.119 Å, c = 21.593 Å
Mg ×2 at 0.0000 0.5000 0.0714; neighbours 6 O at 2.06–2.19 Å
Mg ×2 at 0.0000 0.5000 0.2645; neighbours 5 O at 1.98–2.07 Å
Mg ×2 at 0.0000 0.5000 0.4752; neighbours 5 O at 2.06–2.12 Å
Mg ×2 at 0.0000 0.0000 0.1716; neighbours 6 O at 2.06–2.25 Å
Mg ×2 at 0.5000 0.0000 0.4713; neighbours 5 O at 2.06–2.20 Å
Mg ×2 at 0.5000 0.5000 0.1713; neighbours 6 O at 2.06–2.26 Å
V ×2 at 0.5000 0.0000 0.0718; neighbours 6 O at 2.06–2.17 Å
Sn ×2 at 0.5000 0.0000 0.3196; neighbours 4 O at 2.26 Å
O ×2 at 0.5000 0.5000 0.4712; neighbours 4 Mg at 2.06 Å, 1 V at 2.17 Å
O ×2 at 0.5000 0.0000 0.1704; neighbours 4 Mg at 2.06 Å, 1 V at 2.13 Å
O ×2 at 0.0000 0.0000 0.4748; neighbours 5 Mg at 2.06–2.09 Å
O ×2 at 0.0000 0.5000 0.1729; neighbours 6 Mg at 1.98–2.19 Å
O ×2 at 0.0000 0.0000 0.0732; neighbours 2 V at 2.06 Å, 4 Mg at 2.06–2.13 Å
O ×2 at 0.0000 0.0000 0.2760; neighbours 3 Mg at 2.07–2.25 Å, 2 Sn at 2.26 Å
O ×2 at 0.5000 0.5000 0.0730; neighbours 4 Mg at 2.06–2.20 Å, 2 V at 2.06 Å
O ×2 at 0.5000 0.5000 0.2761; neighbours 3 Mg at 2.07–2.26 Å, 2 Sn at 2.26 Å
Volume 183.1 Å³ per formula unit, formation energy -4086 kJ/mol

MgSnV3O8
Space group P1 (No. 1), 13 atoms in the conventional cell
Cell: a = 3.786 Å, b = 6.374 Å, c = 6.593 Å, α = 107.52 °, β = 90.51 °, γ = 100.99 °
Mg ×1 at 0.1349 0.0428 0.9149; neighbours 5 O at 2.08–2.16 Å
V ×1 at 0.3462 0.7991 0.3279; neighbours 6 O at 1.96–2.20 Å
V ×1 at 0.6436 0.2107 0.6864; neighbours 6 O at 1.88–2.10 Å
V ×1 at 0.2789 0.6011 0.7314; neighbours 6 O at 1.68–2.28 Å
Sn ×1 at 0.7119 0.3935 0.2958; neighbours 6 O at 1.97–2.27 Å
O ×1 at 0.1754 0.2900 0.7492; neighbours 3 V at 1.95–1.99 Å, 1 Mg at 2.16 Å
O ×1 at 0.2369 0.4744 0.3671; neighbours 2 Sn at 1.97–1.99 Å, 2 V at 2.13–2.28 Å
O ×1 at 0.2838 0.7617 0.9853; neighbours 2 V at 1.68–2.20 Å, 1 Mg at 2.15 Å
O ×1 at 0.3685 0.8811 0.6397; neighbours 3 V at 1.96–2.09 Å, 1 Mg at 2.09 Å
O ×1 at 0.5765 0.1171 0.3867; neighbours 2 V at 1.88–1.97 Å, 1 Sn at 2.01 Å
O ×1 at 0.6770 0.1884 0.9979; neighbours 1 Sn at 1.99 Å, 2 Mg at 2.08–2.12 Å, 1 V at 2.10 Å
O ×1 at 0.7546 0.5307 0.6571; neighbours 3 V at 1.97–2.07 Å, 1 Sn at 2.27 Å
O ×1 at 0.8118 0.7095 0.2708; neighbours 2 V at 1.96–1.99 Å, 1 Sn at 2.03 Å
Volume 148.6 Å³ per formula unit, formation energy -2961 kJ/mol

MgSnV4O12
Space group C2 (No. 5), 36 atoms in the conventional cell
Cell: a = 10.731 Å, b = 8.941 Å, c = 5.654 Å, β = 115.50 °
Mg ×2 at 0.0000 0.2627 0.5000; neighbours 6 O at 2.06–2.17 Å
V ×4 at 0.7952 0.4161 0.0684; neighbours 4 O at 1.64–1.81 Å
V ×4 at 0.7965 0.5975 0.5724; neighbours 4 O at 1.69–1.86 Å
Sn ×2 at 0.0000 0.9104 0.5000; neighbours 6 O at 2.03–2.08 Å
O ×4 at 0.6212 0.4013 0.8918; neighbours 1 V at 1.70 Å, 1 Sn at 2.03 Å
O ×4 at 0.8752 0.2572 0.0874; neighbours 1 V at 1.64 Å, 1 Mg at 2.13 Å
O ×4 at 0.6149 0.5878 0.4624; neighbours 1 V at 1.77 Å, 1 Mg at 2.06 Å, 1 Sn at 2.08 Å
O ×4 at 0.8562 0.5458 0.9155; neighbours 2 V at 1.73–1.82 Å
O ×4 at 0.8543 0.4459 0.4164; neighbours 2 V at 1.81–1.86 Å, 1 Mg at 2.17 Å
O ×4 at 0.8670 0.7592 0.5307; neighbours 1 V at 1.69 Å, 1 Sn at 2.03 Å
Volume 244.8 Å³ per formula unit, formation energy -3978 kJ/mol

MgSnV4O12
Space group C2 (No. 5), 36 atoms in the conventional cell
Cell: a = 10.032 Å, b = 8.778 Å, c = 5.344 Å, β = 102.31 °
Mg ×2 at 0.5000 0.1883 0.5000; neighbours 6 O at 2.02–2.39 Å
V ×4 at 0.2728 0.8829 0.5701; neighbours 5 O at 1.58–2.20 Å
V ×4 at 0.2886 0.1066 0.0500; neighbours 4 O at 1.67–1.78 Å
Sn ×2 at 0.5000 0.4132 0.0000; neighbours 6 O at 1.97–2.20 Å
O ×4 at 0.6018 0.3474 0.3397; neighbours 1 V at 1.91 Å, 1 Sn at 1.97 Å, 1 Mg at 2.02 Å
O ×4 at 0.3616 0.7332 0.5741; neighbours 1 V at 1.58 Å
O ×4 at 0.1201 0.0897 0.9402; neighbours 1 V at 1.67 Å, 1 Sn at 2.03 Å
O ×4 at 0.3514 0.0145 0.3344; neighbours 2 V at 1.72–1.99 Å, 1 Mg at 2.18 Å
O ×4 at 0.3654 0.0350 0.8241; neighbours 2 V at 1.69–1.99 Å
O ×4 at 0.3395 0.2953 0.1486; neighbours 2 V at 1.78–2.20 Å, 1 Sn at 2.20 Å, 1 Mg at 2.39 Å
Volume 229.9 Å³ per formula unit, formation energy -4005 kJ/mol

MgSnVO4
Space group P1 (No. 1), 7 atoms in the conventional cell
Cell: a = 3.087 Å, b = 5.285 Å, c = 5.444 Å, α = 74.16 °, β = 88.29 °, γ = 86.67 °
Mg ×1 at 0.0268 0.7005 0.6922; neighbours 4 O at 1.99–2.02 Å
V ×1 at 0.5420 0.4115 0.4312; neighbours 5 O at 2.01–2.23 Å
Sn ×1 at 0.9753 0.0282 0.0340; neighbours 6 O at 2.01–2.23 Å
O ×1 at 0.4507 0.1886 0.1778; neighbours 2 Sn at 2.02 Å, 1 V at 2.08 Å
O ×1 at 0.9886 0.3211 0.7077; neighbours 1 Mg at 1.99 Å, 2 V at 2.01–2.23 Å, 1 Sn at 2.01 Å
O ×1 at 0.5082 0.8463 0.8446; neighbours 2 Mg at 1.99–2.01 Å, 2 Sn at 2.20–2.23 Å
O ×1 at 0.0142 0.6980 0.3229; neighbours 1 Sn at 2.01 Å, 1 Mg at 2.02 Å, 2 V at 2.12–2.14 Å
Volume 85.3 Å³ per formula unit, formation energy -1370 kJ/mol